Crystal structures (computed, from a machine-learned potential, ±0.03 eV per atom)

Li3CrFe4O8
Space group C2/m (No. 12), 32 atoms in the conventional cell
Cell: a = 10.177 Å, b = 5.900 Å, c = 5.909 Å, β = 125.18 °
Li ×4 at 0.2500 0.2500 0.0000
Li ×2 at 0.0000 0.0000 0.0000
Cr ×2 at 0.5000 0.0000 0.5000
Fe ×2 at 0.0000 0.5000 0.0000
Fe ×2 at 0.0000 0.0000 0.5000
Fe ×4 at 0.2500 0.2500 0.5000
O ×4 at 0.2411 0.5000 0.7264
O ×8 at 0.9961 0.2599 0.7368
O ×4 at 0.7498 0.5000 0.7398
Volume 145.0 Å³ per formula unit, formation energy -30.94 eV per formula unit

---

Ca2CrSbO6
Space group P2_1/c (No. 14), 20 atoms in the conventional cell
Cell: a = 5.383 Å, b = 5.493 Å, c = 9.346 Å, β = 124.96 °
Ca ×4 at 0.7619 0.4522 0.2507
Cr ×2 at 0.0000 0.5000 0.0000
Sb ×2 at 0.5000 0.5000 0.5000
O ×4 at 0.6617 0.0255 0.2489
O ×4 at 0.8393 0.2044 0.0446
O ×4 at 0.2518 0.2924 0.9540
Volume 113.2 Å³ per formula unit, formation energy -26.45 eV per formula unit

---

CeBi2Rh6O15
Space group Pm (No. 6), 96 atoms in the conventional cell
Cell: a = 5.100 Å, b = 29.812 Å, c = 7.090 Å, β = 90.15 °
Ce ×1 at 0.6947 0.0000 0.2359
Ce ×2 at 0.6991 0.6668 0.2359
Ce ×1 at 0.8038 0.0000 0.7365
Bi ×2 at 0.7828 0.6669 0.7377
Bi ×2 at 0.2757 0.1664 0.7607
Bi ×1 at 0.2764 0.5000 0.7605
Bi ×2 at 0.2247 0.1661 0.2603
Bi ×1 at 0.2248 0.5000 0.2600
Rh ×2 at 0.7517 0.1021 0.0790
Rh ×2 at 0.7524 0.7695 0.0799
Rh ×2 at 0.7521 0.4357 0.0797
Rh ×2 at 0.7492 0.2300 0.5789
Rh ×2 at 0.7473 0.8980 0.5792
Rh ×2 at 0.7490 0.5639 0.5790
Rh ×2 at 0.2523 0.9372 0.9189
Rh ×2 at 0.2509 0.6032 0.9197
Rh ×2 at 0.2513 0.2694 0.9199
Rh ×2 at 0.2463 0.0628 0.4189
Rh ×2 at 0.2476 0.7302 0.4204
Rh ×2 at 0.2473 0.3964 0.4205
O ×2 at 0.5668 0.0991 0.8316
O ×2 at 0.5690 0.7661 0.8316
O ×2 at 0.5682 0.4324 0.8315
O ×2 at 0.9332 0.2328 0.3322
O ×2 at 0.9312 0.9010 0.3320
O ×2 at 0.9328 0.5667 0.3322
O ×2 at 0.4368 0.9360 0.1690
O ×2 at 0.4376 0.6025 0.1695
O ×2 at 0.4381 0.2688 0.1696
O ×2 at 0.0622 0.0638 0.6685
O ×2 at 0.0668 0.7337 0.6684
O ×2 at 0.0665 0.3998 0.6684
O ×2 at 0.0970 0.1219 0.9800
O ×2 at 0.0981 0.7897 0.9827
O ×2 at 0.0978 0.4559 0.9819
O ×2 at 0.4026 0.2105 0.4795
O ×2 at 0.4013 0.8781 0.4815
O ×2 at 0.4022 0.5444 0.4801
O ×2 at 0.9034 0.9581 0.0176
O ×2 at 0.9077 0.6238 0.0228
O ×2 at 0.9082 0.2900 0.0232
O ×2 at 0.5954 0.0418 0.5175
O ×2 at 0.5992 0.7100 0.5154
O ×2 at 0.5988 0.3761 0.5156
O ×2 at 0.6027 0.1662 0.1214
O ×1 at 0.6024 0.5000 0.1210
O ×2 at 0.8959 0.1659 0.6227
O ×1 at 0.8958 0.5000 0.6233
O ×1 at 0.4257 0.0000 0.8826
O ×2 at 0.4142 0.6669 0.8917
O ×1 at 0.0738 0.0000 0.3812
O ×2 at 0.0878 0.6669 0.3728
Volume 269.5 Å³ per formula unit, formation energy -31.27 eV per formula unit